## Relaxed crystal structures (calculated, machine-learned potential, ±5 kJ/mol per atom)

KCaEuWO6
Space group F-43m (No. 216), 40 atoms in the conventional cell
Cell: a = 8.298 Å
K ×4 at 0.0000 0.0000 0.5000
Ca ×4 at 0.5000 0.0000 0.5000
Eu ×4 at 0.2500 0.7500 0.2500
W ×4 at 0.2500 0.7500 0.7500
O ×24 at 0.0199 0.2500 0.2500
Volume 142.9 Å³ per formula unit, formation energy -2616 kJ/mol
Same arrangement of atoms: SrSmFeHfO6, NaLaHfTiO6, KBaPrBiO6, BaSrGdNbO6

Y2PtAu
Space group Fm-3m (No. 225), 16 atoms in the conventional cell
Cell: a = 7.006 Å
Y ×8 at 0.2500 0.7500 0.2500
Pt ×4 at 0.0000 0.0000 0.5000
Au ×4 at 0.0000 0.0000 0.0000
Volume 86.0 Å³ per formula unit, formation energy -385 kJ/mol
Same arrangement of atoms: Ca2HgPb, LiTm2Rh, LiLu2Co, Y2RhCu

Na14Zn4Nb4Si9S3O48
Space group P1 (No. 1), 246 atoms in the conventional cell
Cell: a = 8.869 Å, b = 15.637 Å, c = 21.927 Å, α = 90.07 °, β = 90.09 °, γ = 90.45 °
Na: neighbours 5 to 8 O at 2.15–3.04 Å
Nb: neighbours 6 O at 1.82–2.49 Å
Zn: neighbours 4 to 6 O at 1.89–2.34 Å
Si: neighbours 4 O at 1.57–1.73 Å
S: neighbours 4 O at 1.44–1.54 Å
O: neighbours 0 to 1 Si at 1.57–1.73 Å, 0 to 1 Zn at 1.89–2.34 Å, 0 to 4 Na at 2.15–3.04 Å, 0 to 1 Nb at 1.82–2.49 Å, 0 to 1 S at 1.44–1.54 Å
Volume 1013.6 Å³ per formula unit, formation energy -19738 kJ/mol